Relaxed crystal structures (computed, ±0.05 eV per atom)

Tm3Ge
Space group P6_3/mmc (No. 194), 8 atoms in the conventional cell
Cell: a = 6.480 Å, c = 5.228 Å
Tm ×6 at 0.1720 0.3441 0.2500; neighbours 14 Tm at 3.14–4.66 Å, 4 Ge at 3.18–3.24 Å
Ge ×2 at 0.3333 0.6667 0.7500; neighbours 12 Tm at 3.18–3.24 Å
Volume 95.1 Å³ per formula unit, formation energy -1.45 eV per formula unit
Same arrangement of atoms: Mn3Ir, Sm3Si

Tm2Ge3
Space group P-6m2 (No. 187), 5 atoms in the conventional cell
Cell: a = 4.303 Å, c = 6.914 Å
Tm ×2 at 0.6667 0.3333 0.7319; neighbours 9 Ge at 2.96–3.10 Å, 8 Tm at 3.21–4.30 Å
Ge ×1 at 0.0000 0.0000 0.0000; neighbours 3 Ge at 2.48 Å, 6 Tm at 3.10 Å
Ge ×1 at 0.3333 0.6667 0.5000; neighbours 6 Tm at 2.96 Å
Ge ×1 at 0.3333 0.6667 0.0000; neighbours 3 Ge at 2.48 Å, 6 Tm at 3.10 Å
Volume 110.9 Å³ per formula unit, formation energy -2.53 eV per formula unit
Same arrangement of atoms: Sm2Ge3